# MgHgSb2O6 polymorphs (calculated, ±6 kJ/mol)

a) P-31m, 194.3 Å³ per formula unit, relative energy 0.0 kJ/mol; a = 5.321 Å, c = 7.926 Å
   Mg: 6 O at 2.10 Å
   Sb: 6 O at 2.00 Å
   O: 2 Sb at 2.00 Å, 1 Mg at 2.10 Å

b) Cm, 145.9 Å³ per formula unit, relative energy 70.5 kJ/mol; a = 5.746 Å, b = 8.872 Å, c = 5.794 Å, β = 99.0 °
   Mg: 4 O at 2.07–2.15 Å
   Hg: 3 O at 2.48–2.59 Å
   Sb: 6 O at 1.95–2.06 Å
   O: 2 Sb at 1.95–2.06 Å, 0 to 1 Mg at 2.07–2.15 Å, 0 to 1 Hg at 2.48–2.59 Å

c) P1, 145.7 Å³ per formula unit, relative energy 89.0 kJ/mol; a = 5.156 Å, b = 5.313 Å, c = 5.685 Å, α = 97.6 °, β = 103.6 °, γ = 101.3 °
   Mg: 4 O at 1.96–2.02 Å
   Hg: 4 O at 2.03–2.65 Å
   Sb: 4 to 6 O at 1.94–2.30 Å
   O: 1 to 2 Sb at 1.94–2.30 Å, 0 to 1 Hg at 2.03–2.65 Å, 0 to 1 Mg at 1.96–2.02 Å

# MgHo2Mo2Cl2O8 polymorphs (±10 kJ/mol)

A) P1, 225.7 Å³ per formula unit, energy above the lowest 23.8 kJ/mol; a = 5.517 Å, b = 6.741 Å, c = 6.815 Å, α = 65.1 °, β = 81.3 °, γ = 80.4 °
   Ho: 5 O at 2.19–2.46 Å, 2 Cl at 2.84–3.18 Å
   Mg: 4 O at 1.98–2.14 Å, 1 Cl at 2.55 Å
   Mo: 5 O at 1.77–2.12 Å, 1 Cl at 2.61–2.73 Å
   Cl: 0 to 1 Mg at 2.55 Å, 1 Mo at 2.61–2.73 Å, 2 Ho at 2.84–3.18 Å
   O: 1 to 2 Mo at 1.77–2.12 Å, 0 to 1 Mg at 1.98–2.14 Å, 0 to 2 Ho at 2.19–2.46 Å
B) C2, 238.5 Å³ per formula unit, energy above the lowest 25.4 kJ/mol; a = 10.552 Å, b = 7.036 Å, c = 6.846 Å, β = 110.2 °
   Ho: 6 O at 2.24–2.48 Å, 2 Cl at 2.85–2.94 Å
   Mg: 4 O at 2.10–2.16 Å, 2 Cl at 2.54 Å
   Mo: 4 O at 1.81–1.83 Å
   Cl: 1 Mg at 2.54 Å, 2 Ho at 2.85–2.94 Å
   O: 1 Mo at 1.81–1.83 Å, 0 to 1 Mg at 2.10–2.16 Å, 1 to 2 Ho at 2.24–2.48 Å
C) C2, 247.5 Å³ per formula unit, energy above the lowest 0.0 kJ/mol; a = 12.060 Å, b = 5.892 Å, c = 7.109 Å, β = 101.6 °
   Ho: 6 O at 2.17–2.47 Å, 2 Cl at 2.79–3.65 Å
   Mg: 4 O at 2.10 Å, 2 Cl at 2.54 Å
   Mo: 4 O at 1.76–1.92 Å
   Cl: 1 Mg at 2.54 Å, 2 Ho at 2.79–3.65 Å
   O: 1 Mo at 1.76–1.92 Å, 0 to 1 Mg at 2.10 Å, 1 to 2 Ho at 2.17–2.47 Å

# MgHo2Se4 polymorphs (±1.1 kcal/mol)

1) Pnma, 179.2 Å³ per formula unit, energy above the lowest 9.3 kcal/mol; a = 13.054 Å, b = 3.981 Å, c = 13.796 Å
   Ho: 6 Se at 2.75–2.92 Å
   Mg: 5 Se at 2.65–2.73 Å
   Se: 0 to 3 Mg at 2.65–2.73 Å, 2 to 4 Ho at 2.75–2.92 Å

2) P-1, 202.9 Å³ per formula unit, energy above the lowest 32.0 kcal/mol; a = 7.569 Å, b = 9.070 Å, c = 12.097 Å, α = 99.9 °, β = 96.5 °, γ = 91.9 °
   Ho: 5 to 6 Se at 2.65–3.12 Å
   Mg: 4 to 5 Se at 2.47–2.90 Å
   Se: 0 to 2 Mg at 2.47–2.90 Å, 2 to 3 Ho at 2.65–3.12 Å

3) Fd-3m, 192.3 Å³ per formula unit, energy above the lowest 0.0 kcal/mol; a = 11.544 Å
   Ho: 6 Se at 2.83 Å
   Mg: 4 Se at 2.59 Å
   Se: 1 Mg at 2.59 Å, 3 Ho at 2.83 Å

4) Pca2_1, 169.0 Å³ per formula unit, energy above the lowest 0.3 kcal/mol; a = 13.118 Å, b = 7.794 Å, c = 13.226 Å
   Ho: 6 to 7 Se at 2.75–3.08 Å
   Mg: 6 Se at 2.65–2.82 Å
   Se: 1 to 2 Mg at 2.65–2.82 Å, 3 to 4 Ho at 2.75–3.08 Å

# MgHo5 polymorphs (±0.9 kcal/mol)

a) Amm2, 175.1 Å³ per formula unit, energy above the lowest 0.0 kcal/mol
   Ho: 12 Ho at 3.43–3.52 Å
   Ho: 10 Ho at 3.42–4.74 Å, 4 Mg at 3.42 Å
   Ho: 10 Ho at 3.41–3.52 Å, 2 Mg at 3.43 Å
   Ho: 10 Ho at 3.43–3.52 Å, 2 Mg at 3.47 Å
   Ho: 2 Mg at 3.40 Å, 12 Ho at 3.41–4.74 Å
   Mg: 10 Ho at 3.40–3.47 Å, 2 Mg at 3.52 Å

b) R32, 174.2 Å³ per formula unit, energy above the lowest 1.0 kcal/mol
   Ho: 2 Mg at 3.42 Å, 10 Ho at 3.43–3.53 Å
   Ho: 9 Ho at 3.43–3.47 Å, 3 Mg at 3.47 Å
   Mg: 12 Ho at 3.42–3.47 Å